Relaxed crystal structures (computed, from a machine-learned potential, ±1.2 kcal/mol per atom)

### Li9Co5Mn2O16
Space group P-1 (No. 2), 32 atoms in the conventional cell
Cell: a = 5.635 Å, b = 6.314 Å, c = 7.533 Å, α = 86.57 °, β = 79.23 °, γ = 77.11 °
Li ×2 at 0.5629 0.6109 0.1369
Li ×2 at 0.6975 0.8549 0.3916
Li ×2 at 0.1790 0.8601 0.3915
Li ×2 at 0.0611 0.6096 0.1483
Li ×1 at 0.0000 0.5000 0.5000
Mn ×2 at 0.7498 0.0006 0.9992
Co ×2 at 0.8756 0.2500 0.2531
Co ×2 at 0.3730 0.2502 0.2529
Co ×1 at 0.5000 0.5000 0.5000
O ×2 at 0.4725 0.9481 0.1690
O ×2 at 0.5932 0.2039 0.4216
O ×2 at 0.3406 0.7094 0.9266
O ×2 at 0.2264 0.4572 0.6826
O ×2 at 0.1005 0.1853 0.4155
O ×2 at 0.9691 0.9466 0.1701
O ×2 at 0.8424 0.7076 0.9236
O ×2 at 0.7038 0.4570 0.6823
Volume 256.6 Å³ per formula unit, formation energy -1386 kcal/mol

### Sr11Re4O24
Space group I4_1/a (No. 88), 156 atoms in the conventional cell, origin choice 2
Cell: a = 11.596 Å, c = 16.110 Å
Sr ×4 at 0.5000 0.2500 0.3750
Sr ×8 at 0.5000 0.7500 0.3859
Sr ×16 at 0.7030 0.5138 0.6384
Sr ×16 at 0.7129 0.7736 0.0328
Re ×8 at 0.0000 0.0000 0.0000
Re ×8 at 0.0000 0.0000 0.5000
O ×16 at 0.8105 0.8553 0.1733
O ×16 at 0.9060 0.3722 0.4773
O ×16 at 0.8267 0.3292 0.6652
O ×16 at 0.7786 0.7628 0.8690
O ×16 at 0.8662 0.8720 0.7289
O ×16 at 0.6370 0.8619 0.7558
Volume 541.6 Å³ per formula unit, formation energy -2411 kcal/mol

### BiW18O60
Space group P1 (No. 1), 79 atoms in the conventional cell
Cell: a = 11.341 Å, b = 11.499 Å, c = 11.525 Å, α = 89.15 °, β = 87.61 °, γ = 88.78 °
Bi: neighbours 3 O at 2.05–2.15 Å
W: neighbours 5 to 6 O at 1.68–2.83 Å
O: neighbours 0 to 3 W at 1.68–2.83 Å, 0 to 1 Bi at 2.05–2.15 Å, 0 to 1 O at 1.20 Å
Volume 1501.2 Å³ per formula unit, formation energy -3343 kcal/mol

### Na8Al6Si6O25
Space group P23 (No. 195), 45 atoms in the conventional cell
Cell: a = 8.854 Å
Na ×4 at 0.3547 0.3547 0.6453
Na ×4 at 0.7987 0.2013 0.7987
Al ×6 at 0.0000 0.2510 0.5000
Si ×6 at 0.2502 0.0000 0.5000
O ×12 at 0.1476 0.8623 0.5637
O ×12 at 0.3502 0.0630 0.6391
O ×1 at 0.5000 0.5000 0.5000
Volume 694.0 Å³ per formula unit, formation energy -3104 kcal/mol

### LiMnN
Space group Pnma (No. 62), 12 atoms in the conventional cell
Cell: a = 7.127 Å, b = 3.477 Å, c = 5.016 Å
Li ×4 at 0.5980 0.7500 0.9695
Mn ×4 at 0.6396 0.7500 0.4751
N ×4 at 0.8798 0.7500 0.2343
Volume 31.1 Å³ per formula unit, formation energy -29 kcal/mol

### TlAlF4
Space group I4/mcm (No. 140), 24 atoms in the conventional cell
Cell: a = 5.076 Å, c = 12.659 Å
Al ×4 at 0.0000 0.0000 0.0000
Tl ×4 at 0.5000 0.0000 0.2500
F ×8 at 0.0000 0.0000 0.1393
F ×8 at 0.7062 0.7938 0.5000
Volume 81.5 Å³ per formula unit, formation energy -447 kcal/mol